# Relaxed crystal structures (calculated, machine-learned potential, ±0.05 eV per atom)

### TaRu2Ga
Space group Fm-3m (No. 225), 16 atoms in the conventional cell
Cell: a = 6.132 Å
Ta ×4 at 0.0000 0.0000 0.5000; neighbours 8 Ru at 2.66 Å, 6 Ga at 3.07 Å
Ga ×4 at 0.0000 0.5000 0.5000; neighbours 8 Ru at 2.66 Å, 6 Ta at 3.07 Å
Ru ×8 at 0.2500 0.7500 0.2500; neighbours 4 Ta at 2.66 Å, 4 Ga at 2.66 Å, 6 Ru at 3.07 Å
Volume 57.6 Å³ per formula unit, formation energy -2.62 eV per formula unit
Same arrangement of atoms: W2HgIn, MgGdAg2, LiMnIr2, CrCu2Si

---

### Dy2Fe14C
Space group P4_2/mnm (No. 136), 68 atoms in the conventional cell
Cell: a = 8.709 Å, c = 11.754 Å
Dy ×4 at 0.8560 0.8560 0.5000; neighbours 1 C at 2.79 Å, 16 Fe at 3.00–3.34 Å, 3 Dy at 3.55–3.65 Å
Dy ×4 at 0.7411 0.2589 0.5000; neighbours 16 Fe at 2.96–3.23 Å, 2 Dy at 3.65 Å
Fe ×16 at 0.7260 0.0642 0.8782; neighbours 1 C at 1.99 Å, 10 Fe at 2.46–2.86 Å, 2 Dy at 3.00–3.03 Å
Fe ×16 at 0.9649 0.3578 0.6750; neighbours 10 Fe at 2.36–2.61 Å, 2 Dy at 2.96–3.18 Å
Fe ×8 at 0.0969 0.9031 0.2970; neighbours 9 Fe at 2.36–2.75 Å, 3 Dy at 3.11–3.20 Å
Fe ×8 at 0.1837 0.1837 0.7549; neighbours 12 Fe at 2.61–2.78 Å, 2 Dy at 2.97–3.04 Å
Fe ×4 at 0.0000 0.0000 0.1077; neighbours 2 C at 2.04 Å, 9 Fe at 2.46–2.78 Å, 2 Dy at 3.23 Å
Fe ×4 at 0.5000 0.0000 0.5000; neighbours 8 Fe at 2.42–2.50 Å, 4 Dy at 3.08–3.34 Å
C ×4 at 0.1297 0.8703 0.0000; neighbours 6 Fe at 1.99–2.04 Å, 1 Dy at 2.79 Å
Volume 222.9 Å³ per formula unit, formation energy -0.72 eV per formula unit
Same arrangement of atoms: Er2Fe14C, Tb2Fe14C, Ho2Fe14C, Lu2Fe14C

---

### Fe3W5N8
Space group P-6m2 (No. 187), 16 atoms in the conventional cell
Cell: a = 2.844 Å, c = 22.390 Å
Fe ×1 at 0.3333 0.6667 0.5000; neighbours 6 N at 2.17 Å, 2 W at 2.76 Å
Fe ×2 at 0.3333 0.6667 0.2536; neighbours 6 N at 2.17–2.19 Å, 2 W at 2.76–2.78 Å
W ×2 at 0.3333 0.6667 0.1296; neighbours 6 N at 2.11–2.26 Å, 1 Fe at 2.78 Å, 6 W at 2.84 Å
W ×2 at 0.3333 0.6667 0.6233; neighbours 6 N at 2.12 Å, 2 Fe at 2.76 Å, 6 W at 2.84 Å
W ×1 at 0.3333 0.6667 0.0000; neighbours 6 N at 2.12 Å, 6 W at 2.84 Å
N ×2 at 0.6667 0.3333 0.0602; neighbours 6 W at 2.12–2.26 Å
N ×2 at 0.6667 0.3333 0.5633; neighbours 3 W at 2.12 Å, 3 Fe at 2.17 Å
N ×2 at 0.0000 0.0000 0.1890; neighbours 3 W at 2.11 Å, 3 Fe at 2.19 Å
N ×2 at 0.0000 0.0000 0.6834; neighbours 3 W at 2.12 Å, 3 Fe at 2.17 Å
Volume 156.8 Å³ per formula unit, formation energy -1.76 eV per formula unit

---

### Na6Mg4Nb2Si3S6O36
Space group P3c1 (No. 158), 114 atoms in the conventional cell
Cell: a = 8.723 Å, c = 21.923 Å
Na ×6 at 0.3250 0.3548 0.9123; neighbours 8 O at 2.20–2.97 Å
Na ×2 at 0.3333 0.6667 0.4958; neighbours 6 O at 2.56 Å
Na ×2 at 0.0000 0.0000 0.8267; neighbours 6 O at 2.36–2.76 Å
Na ×2 at 0.6667 0.3333 0.1602; neighbours 6 O at 2.39–2.45 Å
Mg ×2 at 0.3333 0.6667 0.3497; neighbours 6 O at 1.99–2.08 Å
Mg ×2 at 0.3333 0.6667 0.6469; neighbours 6 O at 2.05–2.11 Å
Mg ×2 at 0.0000 0.0000 0.6886; neighbours 6 O at 2.01–2.11 Å
Mg ×2 at 0.6667 0.3333 0.0157; neighbours 6 O at 1.96–2.23 Å
Nb ×2 at 0.0000 0.0000 0.9819; neighbours 6 O at 1.91–2.00 Å
Nb ×2 at 0.6667 0.3333 0.3152; neighbours 6 O at 1.86–2.14 Å
Si ×6 at 0.9595 0.3391 0.9196; neighbours 4 O at 1.56–1.70 Å
S ×6 at 0.6294 0.6618 0.2487; neighbours 4 O at 1.45–1.51 Å
S ×6 at 0.2937 0.9982 0.5884; neighbours 4 O at 1.45–1.53 Å
O ×6 at 0.5406 0.6593 0.3053; neighbours 1 S at 1.46 Å, 1 Mg at 2.08 Å, 1 Na at 2.50 Å
O ×6 at 0.1280 0.6585 0.6953; neighbours 1 S at 1.45 Å, 1 Mg at 2.05 Å
O ×6 at 0.1972 0.9959 0.6423; neighbours 1 S at 1.45 Å, 1 Mg at 2.01 Å
O ×6 at 0.7981 0.9725 0.0335; neighbours 1 S at 1.53 Å, 1 Nb at 2.00 Å, 1 Na at 2.97 Å
O ×6 at 0.8868 0.4103 0.9707; neighbours 1 Si at 1.56 Å, 1 Mg at 1.96 Å, 1 Na at 2.38 Å
O ×6 at 0.4632 0.2881 0.3576; neighbours 1 Si at 1.70 Å, 1 Nb at 1.86 Å, 1 Na at 2.69 Å
O ×6 at 0.3186 0.4764 0.4041; neighbours 1 Si at 1.57 Å, 1 Mg at 1.99 Å, 3 Na at 2.20–2.57 Å
O ×6 at 0.3243 0.8486 0.5859; neighbours 1 S at 1.46 Å, 1 Mg at 2.11 Å, 1 Na at 2.56 Å
O ×6 at 0.0056 0.8152 0.7493; neighbours 1 S at 1.47 Å, 1 Mg at 2.11 Å, 1 Na at 2.36 Å
O ×6 at 0.9463 0.1441 0.9307; neighbours 1 Si at 1.66 Å, 1 Nb at 1.91 Å, 3 Na at 2.32–2.90 Å
O ×6 at 0.7120 0.1675 0.0823; neighbours 1 S at 1.45 Å, 1 Mg at 2.23 Å, 1 Na at 2.39 Å
O ×6 at 0.6437 0.4967 0.2472; neighbours 1 S at 1.51 Å, 1 Nb at 2.14 Å, 1 Na at 2.45 Å
Volume 722.3 Å³ per formula unit, formation energy -134.07 eV per formula unit

---

### BaGd2S4
Space group Pnma (No. 62), 28 atoms in the conventional cell
Cell: a = 12.181 Å, b = 4.058 Å, c = 14.567 Å
Ba ×4 at 0.2562 0.7500 0.8388; neighbours 8 S at 3.18–3.38 Å
Gd ×4 at 0.9287 0.7500 0.8922; neighbours 6 S at 2.72–2.78 Å
Gd ×4 at 0.9222 0.7500 0.3976; neighbours 6 S at 2.72–2.79 Å
S ×4 at 0.7091 0.7500 0.3316; neighbours 3 Gd at 2.77 Å, 2 Ba at 3.23 Å
S ×4 at 0.6280 0.7500 0.0225; neighbours 3 Gd at 2.76–2.79 Å, 2 Ba at 3.19 Å
S ×4 at 0.0196 0.7500 0.7174; neighbours 3 Gd at 2.72–2.78 Å, 2 Ba at 3.31–3.38 Å
S ×4 at 0.9193 0.7500 0.0787; neighbours 3 Gd at 2.72–2.78 Å, 2 Ba at 3.18 Å
Volume 180.0 Å³ per formula unit, formation energy -17.15 eV per formula unit

---

### Tb2Br2O
Space group P-3m1 (No. 164), 5 atoms in the conventional cell
Cell: a = 3.654 Å, c = 9.547 Å
Tb ×2 at 0.6667 0.3333 0.6304; neighbours 3 O at 2.45 Å, 3 Br at 2.86 Å
Br ×2 at 0.6667 0.3333 0.1674; neighbours 3 Tb at 2.86 Å
O ×1 at 0.0000 0.0000 0.5000; neighbours 6 Tb at 2.45 Å
Volume 110.4 Å³ per formula unit, formation energy -11.64 eV per formula unit
Same arrangement of atoms: Y2Br2O, Y2CI2